## Crystal structures (computed, machine-learned potential, ±0.7 kcal/mol per atom)

Ca3Fe4W6O24
Space group P-1 (No. 2), 37 atoms in the conventional cell
Cell: a = 7.734 Å, b = 8.235 Å, c = 9.153 Å, α = 107.14 °, β = 104.15 °, γ = 103.99 °
Ca ×1 at 0.0000 0.5000 0.5000; neighbours 6 O at 2.31–2.38 Å
Ca ×2 at 0.3038 0.3622 0.7700; neighbours 7 O at 2.28–2.64 Å
Fe ×2 at 0.3967 0.9602 0.6247; neighbours 6 O at 2.03–2.27 Å
Fe ×2 at 0.0359 0.2032 0.0100; neighbours 5 O at 1.96–2.19 Å
W ×2 at 0.7748 0.3073 0.7423; neighbours 6 O at 1.76–2.31 Å
W ×2 at 0.9112 0.9481 0.6361; neighbours 6 O at 1.77–2.25 Å
W ×2 at 0.3983 0.7899 0.9506; neighbours 5 O at 1.78–2.09 Å
O ×2 at 0.8382 0.7137 0.5237; neighbours 1 W at 1.77 Å, 2 Ca at 2.38–2.46 Å
O ×2 at 0.2212 0.6127 0.7579; neighbours 1 W at 1.86 Å, 2 Ca at 2.31–2.33 Å
O ×2 at 0.7624 0.2932 0.5370; neighbours 1 W at 1.83 Å, 1 Fe at 2.03 Å, 1 Ca at 2.35 Å
O ×2 at 0.6859 0.9976 0.6138; neighbours 2 W at 1.86–2.31 Å, 2 Fe at 2.21–2.27 Å
O ×2 at 0.5606 0.6728 0.9801; neighbours 1 W at 1.78 Å, 2 Ca at 2.40–2.64 Å
O ×2 at 0.4786 0.7630 0.2924; neighbours 1 W at 1.82 Å, 1 Fe at 2.06 Å, 1 Ca at 2.28 Å
O ×2 at 0.1463 0.0288 0.6083; neighbours 2 W at 1.89–2.25 Å, 1 Fe at 2.13 Å, 1 Ca at 2.51 Å
O ×2 at 0.0218 0.0555 0.1594; neighbours 1 W at 1.83 Å, 2 Fe at 2.09 Å
O ×2 at 0.5414 0.0364 0.1460; neighbours 2 W at 1.92–2.09 Å, 1 Fe at 2.03 Å
O ×2 at 0.1560 0.4572 0.1560; neighbours 1 W at 1.76 Å, 1 Fe at 1.96 Å
O ×2 at 0.0046 0.2449 0.7812; neighbours 2 W at 1.95–2.24 Å, 1 Fe at 2.19 Å, 1 Ca at 2.32 Å
O ×2 at 0.2176 0.7643 0.0590; neighbours 2 W at 1.91–2.06 Å, 1 Fe at 2.01 Å
Volume 508.2 Å³ per formula unit, formation energy −1914 kcal/mol

NbNS
Space group P4/nmm (No. 129), 6 atoms in the conventional cell, origin choice 2
Cell: a = 3.519 Å, c = 6.098 Å
Nb ×2 at 0.7500 0.7500 0.1872; neighbours 4 N at 2.10 Å, 5 S at 2.63–2.75 Å
S ×2 at 0.7500 0.7500 0.6193; neighbours 5 Nb at 2.63–2.75 Å
N ×2 at 0.7500 0.2500 0.0000; neighbours 4 Nb at 2.10 Å
Volume 37.7 Å³ per formula unit, formation energy −61 kcal/mol

## Crystal structures (±0.03 eV per atom)

Li4Mn4Cr2Ti3O18
Space group Pmc2_1 (No. 26), 62 atoms in the conventional cell
Cell: a = 2.867 Å, b = 9.005 Å, c = 24.267 Å
Li ×2 at 0.5000 0.9387 0.9908; neighbours 5 O at 2.08–2.13 Å
Li ×2 at 0.5000 0.9035 0.2109; neighbours 5 O at 2.00–2.42 Å
Li ×2 at 0.5000 0.4313 0.5061; neighbours 5 O at 2.08–2.15 Å
Li ×2 at 0.5000 0.4147 0.3065; neighbours 5 O at 2.09–2.29 Å
Ti ×2 at 0.5000 0.7312 0.1037; neighbours 6 O at 1.89–2.02 Å, 2 Ti at 2.87 Å
Ti ×2 at 0.5000 0.2161 0.3952; neighbours 6 O at 1.84–2.10 Å, 2 Ti at 2.87 Å
Ti ×2 at 0.0000 0.4445 0.6923; neighbours 6 O at 1.90–2.07 Å, 2 Ti at 2.87 Å
Mn ×2 at 0.5000 0.7273 0.3152; neighbours 6 O at 1.90–2.50 Å
Mn ×2 at 0.0000 0.9168 0.5825; neighbours 6 O at 1.87–1.92 Å
Mn ×2 at 0.5000 0.2137 0.1871; neighbours 6 O at 1.92–2.59 Å
Mn ×2 at 0.0000 0.4214 0.9163; neighbours 6 O at 1.88–1.92 Å
Cr ×2 at 0.5000 0.7475 0.4993; neighbours 6 O at 1.98 Å
Cr ×2 at 0.0000 0.9380 0.8072; neighbours 6 O at 1.92–2.05 Å
O ×2 at 0.5000 0.7190 0.4182; neighbours 3 Mn at 1.91–2.50 Å, 1 Cr at 1.98 Å
O ×2 at 0.5000 0.7781 0.5805; neighbours 3 Mn at 1.90–2.59 Å, 1 Cr at 1.99 Å
O ×2 at 0.0000 0.8200 0.9448; neighbours 2 Ti at 1.90 Å, 2 Li at 2.11 Å
O ×2 at 0.0000 0.7694 0.1607; neighbours 3 Ti at 2.02–2.07 Å, 2 Li at 2.24 Å
O ×2 at 0.0000 0.9100 0.6593; neighbours 3 Mn at 1.87–1.94 Å
O ×2 at 0.5000 0.9099 0.7556; neighbours 2 Cr at 1.92 Å, 1 Li at 2.00 Å, 1 Mn at 2.00 Å
O ×2 at 0.0000 0.8981 0.5038; neighbours 1 Mn at 1.92 Å, 2 Cr at 1.98 Å, 2 Li at 2.08 Å
O ×2 at 0.0000 0.8463 0.2885; neighbours 2 Mn at 1.90 Å, 1 Cr at 1.99 Å, 2 Li at 2.42 Å
O ×2 at 0.5000 0.9675 0.8621; neighbours 1 Ti at 1.84 Å, 2 Cr at 1.97 Å
O ×2 at 0.5000 0.9425 0.0786; neighbours 2 Mn at 1.92 Å, 1 Ti at 2.00 Å, 1 Li at 2.13 Å
O ×2 at 0.0000 0.3161 0.5563; neighbours 2 Ti at 1.89 Å, 2 Li at 2.15 Å
O ×2 at 0.0000 0.2715 0.3398; neighbours 2 Ti at 2.03 Å, 1 Cr at 2.05 Å, 2 Li at 2.09 Å
O ×2 at 0.0000 0.4066 0.8389; neighbours 3 Mn at 1.88–1.96 Å, 2 Li at 2.29 Å
O ×2 at 0.5000 0.4086 0.7422; neighbours 2 Ti at 1.90 Å, 1 Mn at 2.15 Å, 1 Li at 2.23 Å
O ×2 at 0.0000 0.4035 0.9950; neighbours 1 Mn at 1.92 Å, 2 Cr at 1.98 Å, 2 Li at 2.08 Å
O ×2 at 0.0000 0.3462 0.2056; neighbours 1 Ti at 1.91 Å, 2 Mn at 1.92 Å
O ×2 at 0.5000 0.4626 0.6380; neighbours 3 Ti at 1.93–1.95 Å
O ×2 at 0.5000 0.4406 0.4194; neighbours 2 Mn at 1.90 Å, 1 Ti at 2.10 Å, 1 Li at 2.11 Å
Volume 313.3 Å³ per formula unit, formation energy −76.38 eV per formula unit

NaCaCeBiO6
Space group P-1 (No. 2), 40 atoms in the conventional cell
Cell: a = 8.196 Å, b = 8.289 Å, c = 8.290 Å, α = 89.80 °, β = 89.98 °, γ = 90.00 °
Na ×2 at 0.2380 0.2511 0.7501; neighbours 10 O at 2.55–3.03 Å
Na ×2 at 0.2531 0.7503 0.2504; neighbours 8 O at 2.43–3.01 Å
Ca ×2 at 0.8008 0.2501 0.2500; neighbours 6 O at 2.32–2.55 Å
Ca ×2 at 0.7311 0.7502 0.7500; neighbours 6 O at 2.37–2.55 Å
Ce ×1 at 0.5000 0.0000 0.5000; neighbours 6 O at 2.20 Å
Ce ×1 at 0.0000 0.0000 0.0000; neighbours 6 O at 2.20–2.25 Å
Ce ×1 at 0.5000 0.5000 0.0000; neighbours 6 O at 2.20 Å
Ce ×1 at 0.0000 0.5000 0.5000; neighbours 6 O at 2.20–2.25 Å
Bi ×1 at 0.0000 0.5000 0.0000; neighbours 6 O at 2.07–2.11 Å
Bi ×1 at 0.5000 0.5000 0.5000; neighbours 6 O at 2.08 Å
Bi ×1 at 0.0000 0.0000 0.5000; neighbours 6 O at 2.07–2.11 Å
Bi ×1 at 0.5000 0.0000 0.0000; neighbours 6 O at 2.08 Å
O ×2 at 0.5690 0.9892 0.7581; neighbours 1 Bi at 2.09 Å, 1 Ce at 2.22 Å, 1 Ca at 2.39 Å, 1 Na at 2.61 Å
O ×2 at 0.9677 0.0537 0.7424; neighbours 1 Bi at 2.08 Å, 1 Ce at 2.20 Å, 2 Na at 2.43–2.76 Å
O ×2 at 0.5692 0.5110 0.7418; neighbours 1 Bi at 2.09 Å, 1 Ce at 2.22 Å, 1 Ca at 2.39 Å, 1 Na at 2.61 Å
O ×2 at 0.9676 0.4460 0.7576; neighbours 1 Bi at 2.08 Å, 1 Ce at 2.20 Å, 2 Na at 2.43–2.74 Å
O ×2 at 0.7586 0.0517 0.4483; neighbours 1 Bi at 2.07 Å, 1 Ce at 2.20 Å, 1 Ca at 2.35 Å, 2 Na at 2.99 Å
O ×2 at 0.7416 0.4420 0.4449; neighbours 1 Bi at 2.09 Å, 1 Ce at 2.22 Å, 1 Ca at 2.32 Å, 2 Na at 2.98–3.01 Å
O ×2 at 0.7415 0.0585 0.0548; neighbours 1 Bi at 2.09 Å, 1 Ce at 2.22 Å, 1 Ca at 2.32 Å, 2 Na at 2.98–3.03 Å
O ×2 at 0.7586 0.4491 0.0523; neighbours 1 Bi at 2.07 Å, 1 Ce at 2.20 Å, 1 Ca at 2.35 Å, 2 Na at 2.98–3.01 Å
O ×2 at 0.5670 0.7418 0.4895; neighbours 1 Bi at 2.08 Å, 1 Ce at 2.21 Å, 1 Ca at 2.55 Å, 1 Na at 2.55 Å
O ×2 at 0.5670 0.7584 0.0104; neighbours 1 Bi at 2.08 Å, 1 Ce at 2.21 Å, 1 Ca at 2.54 Å, 1 Na at 2.55 Å
O ×2 at 0.9506 0.7583 0.5645; neighbours 1 Bi at 2.11 Å, 1 Ce at 2.25 Å, 2 Ca at 2.37–2.55 Å, 1 Na at 3.03 Å
O ×2 at 0.9508 0.7417 0.9353; neighbours 1 Bi at 2.11 Å, 1 Ce at 2.25 Å, 2 Ca at 2.37–2.55 Å, 1 Na at 3.03 Å
Volume 140.8 Å³ per formula unit, formation energy −23.92 eV per formula unit